# Relaxed crystal structures (computed, machine-learned potential, ±3 kJ/mol per atom)

Ti3S4
Space group P-3m1 (No. 164), 7 atoms in the conventional cell
Cell: a = 3.364 Å, c = 12.129 Å
Ti ×2 at 0.3333 0.6667 0.7385; neighbours 6 S at 2.41–2.54 Å
Ti ×1 at 0.0000 0.0000 0.0000; neighbours 6 S at 2.47 Å
S ×2 at 0.3333 0.6667 0.3788; neighbours 3 Ti at 2.41 Å
S ×2 at 0.6667 0.3333 0.8738; neighbours 6 Ti at 2.47–2.54 Å
Volume 118.9 Å³ per formula unit, formation energy -913 kJ/mol

---

Sr2ZrTiO6
Space group Amm2 (No. 38), 20 atoms in the conventional cell
Cell: a = 7.944 Å, b = 5.718 Å, c = 5.770 Å
Sr ×4 at 0.7383 0.0000 0.5223; neighbours 12 O at 2.65–3.12 Å
Zr ×2 at 0.0000 0.0000 0.0008; neighbours 6 O at 2.01–2.08 Å
Ti ×2 at 0.5000 0.0000 0.0309; neighbours 6 O at 1.85–2.22 Å
O ×4 at 0.5000 0.7443 0.7413; neighbours 2 Ti at 1.85–2.22 Å, 4 Sr at 2.71–2.86 Å
O ×4 at 0.0000 0.7562 0.7385; neighbours 2 Zr at 2.01–2.06 Å, 4 Sr at 2.80–3.02 Å
O ×4 at 0.7383 0.0000 0.9820; neighbours 1 Ti at 1.91 Å, 1 Zr at 2.08 Å, 4 Sr at 2.65–3.12 Å
Volume 131.0 Å³ per formula unit, formation energy -3406 kJ/mol

---

La2W3O12
Space group C2/c (No. 15), 68 atoms in the conventional cell
Cell: a = 7.862 Å, b = 11.775 Å, c = 11.647 Å, β = 109.49 °
La ×8 at 0.6799 0.3737 0.5959; neighbours 8 O at 2.44–2.56 Å
W ×8 at 0.8469 0.3537 0.9542; neighbours 5 O at 1.74–2.13 Å
W ×4 at 0.0000 0.1178 0.7500; neighbours 4 O at 1.75–1.81 Å
O ×8 at 0.8829 0.7872 0.5745; neighbours 2 W at 1.89–2.13 Å, 1 La at 2.48 Å
O ×8 at 0.9294 0.2999 0.5376; neighbours 1 W at 1.84 Å, 2 La at 2.44–2.54 Å
O ×8 at 0.7819 0.4244 0.8109; neighbours 1 W at 1.78 Å, 1 La at 2.44 Å
O ×8 at 0.8087 0.2045 0.7208; neighbours 1 W at 1.75 Å, 1 La at 2.48 Å
O ×8 at 0.8640 0.5392 0.5610; neighbours 1 W at 1.74 Å, 1 La at 2.54 Å
O ×8 at 0.9863 0.0403 0.6132; neighbours 1 W at 1.81 Å, 2 La at 2.53–2.56 Å
Volume 254.1 Å³ per formula unit, formation energy -4597 kJ/mol

---

MoW3Te2Se6
Space group P3m1 (No. 156), 12 atoms in the conventional cell
Cell: a = 3.335 Å, c = 35.248 Å
Te ×1 at 0.3333 0.6667 0.7098; neighbours 3 W at 2.69 Å
Te ×1 at 0.3333 0.6667 0.6033; neighbours 3 W at 2.69 Å
Mo ×1 at 0.3333 0.6667 0.4645; neighbours 6 Se at 2.53 Å
W ×1 at 0.3333 0.6667 0.0993; neighbours 6 Se at 2.54 Å
W ×1 at 0.6667 0.3333 0.2825; neighbours 6 Se at 2.54 Å
W ×1 at 0.6667 0.3333 0.6566; neighbours 6 Te at 2.69 Å, 6 W at 3.33 Å
Se ×1 at 0.3333 0.6667 0.3294; neighbours 3 W at 2.54 Å
Se ×1 at 0.6667 0.3333 0.0525; neighbours 3 W at 2.54 Å
Se ×1 at 0.6667 0.3333 0.4178; neighbours 3 Mo at 2.53 Å
Se ×1 at 0.6667 0.3333 0.1462; neighbours 3 W at 2.54 Å
Se ×1 at 0.6667 0.3333 0.5112; neighbours 3 Mo at 2.53 Å
Se ×1 at 0.3333 0.6667 0.2357; neighbours 3 W at 2.54 Å
Volume 339.5 Å³ per formula unit, formation energy -575 kJ/mol

---

Li3NiSiO5
Space group P-1 (No. 2), 20 atoms in the conventional cell
Cell: a = 4.931 Å, b = 5.657 Å, c = 6.217 Å, α = 105.29 °, β = 96.39 °, γ = 108.24 °
Li ×1 at 0.0000 0.0000 0.5000; neighbours 6 O at 1.96–2.11 Å
Li ×1 at 0.0000 0.5000 0.5000; neighbours 6 O at 2.00–2.28 Å
Li ×2 at 0.3940 0.2981 0.3020; neighbours 6 O at 2.00–2.16 Å
Li ×2 at 0.1936 0.8951 0.8943; neighbours 6 O at 1.99–2.25 Å
Si ×2 at 0.4016 0.8032 0.3027; neighbours 6 O at 1.79–1.81 Å
Ni ×2 at 0.2002 0.3988 0.9005; neighbours 6 O at 1.87–2.05 Å
O ×2 at 0.5168 0.2554 0.9758; neighbours 1 Si at 1.79 Å, 2 Ni at 1.90–2.04 Å, 3 Li at 2.05–2.16 Å
O ×2 at 0.3390 0.8676 0.5866; neighbours 2 Si at 1.79 Å, 4 Li at 2.00–2.11 Å
O ×2 at 0.3291 0.3341 0.6267; neighbours 1 Si at 1.80 Å, 1 Ni at 1.87 Å, 4 Li at 1.96–2.28 Å
O ×2 at 0.1268 0.4780 0.2024; neighbours 1 Si at 1.80 Å, 2 Ni at 1.91–2.05 Å, 3 Li at 2.00–2.08 Å
O ×2 at 0.1209 0.9176 0.2061; neighbours 1 Si at 1.81 Å, 1 Ni at 1.87 Å, 4 Li at 1.97–2.25 Å
Volume 77.6 Å³ per formula unit, formation energy -2193 kJ/mol

---

LiCrPO5
Space group P2_1/c (No. 14), 32 atoms in the conventional cell
Cell: a = 4.906 Å, b = 10.078 Å, c = 7.091 Å, β = 111.00 °
Li ×4 at 0.0665 0.6062 0.1864; neighbours 6 O at 2.02–2.41 Å
Cr ×4 at 0.5696 0.4267 0.1769; neighbours 6 O at 1.73–1.98 Å
P ×4 at 0.8053 0.8493 0.0292; neighbours 4 O at 1.52–1.54 Å
O ×4 at 0.3596 0.2800 0.0357; neighbours 1 P at 1.52 Å, 1 Cr at 1.87 Å, 1 Li at 2.41 Å
O ×4 at 0.1226 0.8075 0.1507; neighbours 1 P at 1.54 Å, 1 Cr at 1.97 Å, 1 Li at 2.07 Å
O ×4 at 0.7276 0.4557 0.9985; neighbours 2 Cr at 1.73–1.94 Å, 2 Li at 2.02–2.29 Å
O ×4 at 0.2065 0.0730 0.1606; neighbours 1 P at 1.54 Å, 1 Cr at 1.95 Å, 1 Li at 2.03 Å
O ×4 at 0.6835 0.9331 0.1594; neighbours 1 P at 1.52 Å, 1 Cr at 1.98 Å, 1 Li at 2.19 Å
Volume 81.8 Å³ per formula unit, formation energy -1809 kJ/mol

---

ZnNi4O5
Space group R-3m (No. 166), 30 atoms in the conventional cell
Cell: a = 2.958 Å, c = 36.185 Å
Zn ×3 at 0.0000 0.0000 0.0000; neighbours 6 O at 2.11 Å
Ni ×6 at 0.6667 0.3333 0.7340; neighbours 6 O at 2.08 Å
Ni ×6 at 0.0000 0.0000 0.8002; neighbours 6 O at 2.08 Å
O ×6 at 0.3333 0.6667 0.9656; neighbours 3 Ni at 2.08 Å, 3 Zn at 2.11 Å
O ×6 at 0.0000 0.0000 0.8995; neighbours 6 Ni at 2.08 Å
O ×3 at 0.6667 0.3333 0.8333; neighbours 6 Ni at 2.09 Å
Volume 91.4 Å³ per formula unit, formation energy -1285 kJ/mol
Same arrangement of atoms: Mn4FeS5, GePb4Te5, Sm4EuS5, SrCd4S5

---

Na2Ti2Se9
Space group P2_1 (No. 4), 104 atoms in the conventional cell
Cell: a = 12.717 Å, b = 14.747 Å, c = 13.903 Å, β = 94.57 °
Na ×2 at 0.7802 0.0370 0.3871; neighbours 6 Se at 2.96–3.60 Å
Na ×2 at 0.6942 0.2642 0.5896; neighbours 5 Se at 2.90–3.35 Å
Na ×2 at 0.9130 0.5604 0.3690; neighbours 6 Se at 2.87–3.40 Å
Na ×2 at 0.6396 0.7374 0.6222; neighbours 8 Se at 2.99–3.48 Å
Na ×2 at 0.1182 0.4739 0.1227; neighbours 7 Se at 2.94–3.55 Å
Na ×2 at 0.8301 0.4951 0.9328; neighbours 7 Se at 2.99–3.57 Å
Na ×2 at 0.6334 0.7429 0.1285; neighbours 8 Se at 2.91–3.63 Å
Na ×2 at 0.6823 0.3377 0.1531; neighbours 7 Se at 2.97–3.72 Å
Ti ×2 at 0.0123 0.7698 0.5205; neighbours 7 Se at 2.49–2.76 Å
Ti ×2 at 0.4888 0.0313 0.7366; neighbours 7 Se at 2.51–2.72 Å
Ti ×2 at 0.9892 0.2746 0.9784; neighbours 7 Se at 2.52–2.74 Å
Ti ×2 at 0.9800 0.2671 0.7373; neighbours 7 Se at 2.52–2.71 Å
Ti ×2 at 0.5131 0.0337 0.4981; neighbours 7 Se at 2.50–2.74 Å
Ti ×2 at 0.4933 0.0241 0.9945; neighbours 7 Se at 2.49–2.73 Å
Ti ×2 at 0.0183 0.7801 0.7624; neighbours 7 Se at 2.52–2.70 Å
Ti ×2 at 0.4918 0.5367 0.7623; neighbours 7 Se at 2.51–2.73 Å
Se ×2 at 0.3198 0.1025 0.2135; neighbours 1 Se at 2.35 Å, 1 Ti at 2.58 Å, 2 Na at 3.04–3.11 Å
Se ×2 at 0.3348 0.4239 0.4800; neighbours 1 Se at 2.35 Å, 1 Ti at 2.52 Å, 2 Na at 2.96–3.12 Å
Se ×2 at 0.5667 0.4298 0.6353; neighbours 1 Se at 2.36 Å, 2 Ti at 2.55–2.60 Å, 1 Na at 3.03 Å
Se ×2 at 0.9508 0.6627 0.8878; neighbours 1 Se at 2.36 Å, 2 Ti at 2.56–2.65 Å, 1 Na at 3.00 Å
Se ×2 at 0.9468 0.6456 0.1467; neighbours 1 Se at 2.36 Å, 2 Ti at 2.54–2.74 Å, 2 Na at 3.38–3.40 Å
Se ×2 at 0.5082 0.3523 0.9987; neighbours 1 Se at 2.35 Å, 1 Ti at 2.54 Å, 2 Na at 2.91–2.97 Å
Se ×2 at 0.3545 0.0433 0.8590; neighbours 2 Ti at 2.49–2.51 Å, 2 Na at 2.95–3.07 Å
Se ×2 at 0.1085 0.6283 0.9816; neighbours 1 Se at 2.36 Å, 1 Ti at 2.57 Å, 1 Na at 3.00 Å
Se ×2 at 0.4063 0.9216 0.6142; neighbours 1 Se at 2.37 Å, 2 Ti at 2.52–2.74 Å, 1 Na at 3.72 Å
Se ×2 at 0.0912 0.8772 0.9015; neighbours 2 Ti at 2.52 Å, 3 Na at 2.99–3.09 Å
Se ×2 at 0.3914 0.9297 0.1097; neighbours 1 Se at 2.35 Å, 2 Ti at 2.55–2.73 Å, 1 Na at 2.99 Å
Se ×2 at 0.0507 0.3958 0.8656; neighbours 1 Se at 2.35 Å, 2 Ti at 2.54–2.71 Å, 1 Na at 3.36 Å
Se ×2 at 0.3398 0.5432 0.3683; neighbours 1 Se at 2.35 Å, 2 Ti at 2.53–2.72 Å, 1 Na at 3.35 Å
Se ×2 at 0.6440 0.9088 0.2526; neighbours 1 Se at 2.36 Å, 1 Ti at 2.56 Å, 2 Na at 2.99–3.09 Å
Se ×2 at 0.4825 0.3604 0.2571; neighbours 1 Se at 2.37 Å, 1 Ti at 2.55 Å, 2 Na at 2.99–3.04 Å
Se ×2 at 0.1712 0.7966 0.6499; neighbours 1 Se at 2.35 Å, 2 Ti at 2.60–2.63 Å, 1 Na at 3.24 Å
Se ×2 at 0.3165 0.0266 0.4388; neighbours 1 Se at 2.36 Å, 1 Ti at 2.57 Å, 1 Na at 3.28 Å
Se ×2 at 0.1736 0.7665 0.1512; neighbours 1 Se at 2.35 Å, 2 Ti at 2.59–2.64 Å, 1 Na at 3.57 Å
Se ×2 at 0.4557 0.6988 0.2647; neighbours 1 Se at 2.36 Å, 1 Ti at 2.57 Å, 2 Na at 3.05–3.13 Å
Se ×2 at 0.8182 0.1778 0.2369; neighbours 1 Se at 2.35 Å, 1 Ti at 2.57 Å, 2 Na at 3.01–3.10 Å
Se ×2 at 0.9130 0.4246 0.5218; neighbours 1 Se at 2.35 Å, 1 Ti at 2.56 Å, 1 Na at 2.92 Å
Se ×2 at 0.1687 0.2091 0.7469; neighbours 1 Se at 2.36 Å, 1 Ti at 2.54 Å, 2 Na at 2.87–2.98 Å
Se ×2 at 0.8984 0.1752 0.5974; neighbours 2 Ti at 2.49–2.52 Å, 2 Na at 2.90–2.94 Å
Se ×2 at 0.8369 0.3875 0.7399; neighbours 1 Se at 2.35 Å, 1 Ti at 2.55 Å, 2 Na at 3.12–3.22 Å
Se ×2 at 0.5790 0.6520 0.3911; neighbours 1 Se at 2.36 Å, 2 Ti at 2.61–2.66 Å, 1 Na at 3.48 Å
Se ×2 at 0.3790 0.6521 0.0386; neighbours 1 Se at 2.36 Å, 1 Ti at 2.56 Å, 1 Na at 3.63 Å
Se ×2 at 0.5744 0.1398 0.3742; neighbours 2 Ti at 2.50–2.52 Å, 2 Na at 3.02–3.08 Å
Se ×2 at 0.8250 0.8340 0.0182; neighbours 1 Se at 2.35 Å, 1 Ti at 2.52 Å, 2 Na at 2.97–3.27 Å
Se ×2 at 0.1620 0.1909 0.4817; neighbours 1 Se at 2.35 Å, 1 Ti at 2.50 Å, 2 Na at 3.04–3.08 Å
Se ×2 at 0.6589 0.0201 0.1325; neighbours 1 Se at 2.36 Å, 2 Ti at 2.51–2.73 Å
Se ×2 at 0.4423 0.1566 0.1089; neighbours 1 Se at 2.35 Å, 2 Ti at 2.61–2.63 Å, 1 Na at 3.60 Å
Se ×2 at 0.9693 0.6443 0.6368; neighbours 1 Se at 2.35 Å, 2 Ti at 2.55–2.70 Å, 1 Na at 3.60 Å
Se ×2 at 0.6380 0.0149 0.8768; neighbours 1 Se at 2.36 Å, 2 Ti at 2.56–2.62 Å, 1 Na at 3.16 Å
Se ×2 at 0.1773 0.3192 0.2491; neighbours 1 Se at 2.35 Å, 1 Ti at 2.55 Å, 2 Na at 2.94–3.07 Å
Se ×2 at 0.0700 0.3922 0.3552; neighbours 1 Se at 2.35 Å, 2 Ti at 2.52–2.76 Å, 2 Na at 3.20–3.55 Å
Se ×2 at 0.9344 0.8747 0.3865; neighbours 1 Se at 2.35 Å, 2 Ti at 2.56–2.64 Å, 1 Na at 3.09 Å
Volume 324.9 Å³ per formula unit, formation energy -1128 kJ/mol